Polymorphs of YbAg2 (computed, ±7 meV/atom)

1) Imma, 67.5 Å³ per formula unit, energy above the lowest 0 meV/atom; a = 4.667 Å, b = 7.141 Å, c = 8.099 Å
   Yb (0.500, 0.250, 0.956): 12 Ag at 3.19–3.40 Å, 6 Yb at 3.64–4.67 Å
   Ag (0.000, 0.452, 0.163): 4 Ag at 2.73–2.88 Å, 6 Yb at 3.19–3.40 Å

2) I4/mmm, 63.8 Å³ per formula unit, energy above the lowest 39 meV/atom; a = 3.657 Å, c = 9.536 Å
   Yb (0.000, 0.000, 0.000): 10 Ag at 3.08 Å, 4 Yb at 3.66 Å
   Ag (0.000, 0.000, 0.677): 5 Ag at 2.93–3.38 Å, 5 Yb at 3.08 Å

Polymorphs of YbAgSn

A) P-6m2, 70.2 Å³ per formula unit, relative energy 0 meV/atom; a = 4.774 Å, c = 10.678 Å
   Yb (0.333, 0.667, 0.000): 6 Sn at 3.17 Å, 6 Ag at 3.43 Å, 2 Yb at 3.55 Å
   Yb (0.333, 0.667, 0.667): 6 Ag at 3.14–3.29 Å, 6 Sn at 3.29–3.40 Å, 2 Yb at 3.55–3.58 Å
   Ag (0.667, 0.333, 0.809): 4 Sn at 2.80–3.30 Å, 6 Yb at 3.14–3.43 Å
   Ag (0.000, 0.000, 0.500): 3 Sn at 2.76 Å, 6 Yb at 3.29 Å
   Sn (0.000, 0.000, 0.853): 3 Ag at 2.80 Å, 1 Sn at 3.13 Å, 6 Yb at 3.17–3.40 Å
   Sn (0.667, 0.333, 0.500): 5 Ag at 2.76–3.30 Å, 6 Yb at 3.29 Å

B) P-3m1, 77.1 Å³ per formula unit, relative energy 232 meV/atom; a = 4.657 Å, c = 8.209 Å
   Yb (0.000, 0.000, 0.782): 6 Ag at 3.13–3.34 Å, 6 Sn at 3.19–3.96 Å, 8 Yb at 3.58–4.66 Å
   Ag (0.667, 0.333, 0.978): 3 Ag at 2.71 Å, 6 Yb at 3.13–3.34 Å, 1 Sn at 3.33 Å
   Sn (0.333, 0.667, 0.428): 3 Sn at 2.94 Å, 6 Yb at 3.19–3.96 Å, 1 Ag at 3.33 Å

Polymorphs of YbAuBi

A) F-43m, 83.7 Å³ per formula unit, relative energy 472 meV/atom; a = 6.944 Å
   Yb (0.000, 0.000, 0.000): 4 Au at 3.01 Å, 4 Bi at 3.01 Å
   Bi (0.250, 0.750, 0.750): 4 Yb at 3.01 Å, 6 Au at 3.47 Å
   Au (0.750, 0.250, 0.250): 4 Yb at 3.01 Å, 6 Bi at 3.47 Å
B) P6_3mc, 75.5 Å³ per formula unit, relative energy 0 meV/atom; a = 4.756 Å, c = 7.704 Å
   Yb (0.000, 0.000, 0.758): 6 Au at 3.07–3.71 Å, 6 Bi at 3.23–3.49 Å, 2 Yb at 3.85 Å
   Bi (0.667, 0.333, 0.537): 4 Au at 2.86–3.07 Å, 6 Yb at 3.23–3.49 Å
   Au (0.667, 0.333, 0.935): 4 Bi at 2.86–3.07 Å, 6 Yb at 3.07–3.71 Å